## Crystal structures (computed, ±0.03 eV/atom)

MgCdMn9O10
Space group Cm (No. 8), 42 atoms in the conventional cell
Cell: a = 7.933 Å, b = 14.981 Å, c = 5.591 Å, β = 124.71 °
Mg ×2 at 0.6125 0.5000 0.6193; neighbours 4 O at 1.99–2.04 Å
Mn ×4 at 0.9738 0.3420 0.6098; neighbours 4 O at 2.03–2.12 Å, 1 Cd at 2.74 Å, 2 Mn at 2.79–2.81 Å
Mn ×4 at 0.0393 0.1151 0.0804; neighbours 4 O at 2.06–2.15 Å
Mn ×4 at 0.7784 0.1413 0.3749; neighbours 4 O at 2.03–2.13 Å
Mn ×4 at 0.2801 0.2101 0.8749; neighbours 5 O at 2.06–2.29 Å, 2 Mn at 2.79–2.81 Å
Mn ×2 at 0.9681 0.5000 0.2796; neighbours 4 O at 2.11–2.39 Å
Cd ×2 at 0.1547 0.5000 0.8867; neighbours 3 O at 2.24–2.49 Å, 2 Mn at 2.74 Å
O ×4 at 0.4764 0.1399 0.2518; neighbours 4 Mn at 2.03–2.11 Å
O ×4 at 0.2668 0.3411 0.0057; neighbours 4 Mn at 2.03–2.12 Å, 1 Cd at 2.49 Å
O ×4 at 0.9658 0.2113 0.7496; neighbours 5 Mn at 2.04–2.29 Å
O ×2 at 0.6450 0.5000 0.9999; neighbours 1 Mg at 1.99 Å, 3 Mn at 2.08–2.11 Å
O ×2 at 0.3003 0.5000 0.3665; neighbours 1 Mg at 2.04 Å, 3 Mn at 2.13–2.39 Å, 1 Cd at 2.24 Å
O ×4 at 0.2001 0.1153 0.5364; neighbours 1 Mg at 2.01 Å, 3 Mn at 2.07–2.15 Å
Volume 273.1 Å³ per formula unit, formation energy −1.815 eV/atom

Mg6CdMnO8
Space group P4/mmm (No. 123), 16 atoms in the conventional cell
Cell: a = 4.315 Å, c = 8.602 Å
Mg ×1 at 0.5000 0.5000 0.5000; neighbours 6 O at 2.09–2.16 Å
Mg ×1 at 0.0000 0.0000 0.5000; neighbours 6 O at 2.01–2.16 Å
Mg ×4 at 0.0000 0.5000 0.7416; neighbours 6 O at 2.08–2.22 Å
Mn ×1 at 0.5000 0.5000 0.0000; neighbours 6 O at 2.16–2.21 Å
Cd ×1 at 0.0000 0.0000 0.0000; neighbours 6 O at 2.16–2.29 Å
O ×2 at 0.5000 0.5000 0.7426; neighbours 5 Mg at 2.09–2.16 Å, 1 Mn at 2.21 Å
O ×2 at 0.0000 0.0000 0.7342; neighbours 5 Mg at 2.01–2.16 Å, 1 Cd at 2.29 Å
O ×2 at 0.0000 0.5000 0.0000; neighbours 2 Mn at 2.16 Å, 2 Cd at 2.16 Å, 2 Mg at 2.22 Å
O ×2 at 0.0000 0.5000 0.5000; neighbours 6 Mg at 2.08–2.16 Å
Volume 160.2 Å³ per formula unit, formation energy −2.697 eV/atom
Same arrangement of atoms: Mg6CoNiO8, CaMg6CuO8, CaMg6HfO8, SrMg6TiO8

MgCd2Mn3O8
Space group C2 (No. 5), 28 atoms in the conventional cell
Cell: a = 11.130 Å, b = 5.730 Å, c = 5.196 Å, β = 103.02 °
Mg ×2 at 0.5000 0.0016 0.0000; neighbours 6 O at 2.03–2.06 Å
Mn ×2 at 0.5000 0.4953 0.0000; neighbours 6 O at 1.93–2.19 Å
Mn ×2 at 0.0000 0.2483 0.5000; neighbours 6 O at 1.89–1.96 Å
Mn ×2 at 0.5000 0.2466 0.5000; neighbours 6 O at 1.93–2.24 Å
Cd ×4 at 0.7517 0.0071 0.1984; neighbours 5 O at 2.22–2.39 Å
O ×4 at 0.9072 0.4946 0.6086; neighbours 2 Mn at 1.91–1.93 Å, 1 Mg at 2.06 Å, 1 Cd at 2.22 Å
O ×4 at 0.9022 0.0023 0.5851; neighbours 3 Mn at 1.89–2.19 Å, 1 Cd at 2.31 Å
O ×4 at 0.6097 0.2604 0.9178; neighbours 2 Mn at 1.93–2.24 Å, 1 Mg at 2.03 Å, 2 Cd at 2.27–2.39 Å
O ×4 at 0.5931 0.7398 0.8674; neighbours 2 Mn at 1.96 Å, 1 Mg at 2.03 Å, 1 Cd at 2.27 Å
Volume 161.4 Å³ per formula unit, formation energy −1.920 eV/atom

MgCd2Mn4O8
Space group P1 (No. 1), 15 atoms in the conventional cell
Cell: a = 6.171 Å, b = 6.228 Å, c = 6.232 Å, α = 91.08 °, β = 117.26 °, γ = 117.32 °
Mg ×1 at 0.2522 0.1497 0.8537; neighbours 4 O at 1.95–2.08 Å
Mn ×1 at 0.5185 0.0107 0.5228; neighbours 6 O at 1.90–2.55 Å
Mn ×1 at 0.9658 0.9297 0.0659; neighbours 5 O at 1.98–2.26 Å, 1 Mn at 2.69 Å
Mn ×1 at 0.5331 0.9324 0.0696; neighbours 5 O at 1.98–2.25 Å, 1 Mn at 2.69 Å
Mn ×1 at 0.9812 0.4769 0.9892; neighbours 6 O at 1.90–2.54 Å
Cd ×1 at 0.7503 0.5659 0.4354; neighbours 4 O at 2.18–2.20 Å
Cd ×1 at 0.2491 0.4593 0.5394; neighbours 4 O at 2.10–2.35 Å
O ×1 at 0.5530 0.8329 0.7701; neighbours 3 Mn at 1.90–2.12 Å, 1 Cd at 2.10 Å
O ×1 at 0.5091 0.7571 0.3269; neighbours 3 Mn at 1.94–2.54 Å, 1 Cd at 2.20 Å
O ×1 at 0.9458 0.2288 0.1663; neighbours 3 Mn at 1.90–2.12 Å, 1 Cd at 2.10 Å
O ×1 at 0.4438 0.1661 0.2322; neighbours 3 Mn at 2.03–2.26 Å, 1 Mg at 2.07 Å, 1 Cd at 2.18 Å
O ×1 at 0.4891 0.2443 0.7054; neighbours 1 Mg at 1.95 Å, 2 Mn at 1.95–2.32 Å, 1 Cd at 2.35 Å
O ×1 at 0.0121 0.2947 0.7568; neighbours 1 Mg at 1.95 Å, 2 Mn at 1.95–2.33 Å, 1 Cd at 2.35 Å
O ×1 at 0.9887 0.6723 0.2415; neighbours 3 Mn at 1.94–2.55 Å, 1 Cd at 2.20 Å
O ×1 at 0.0573 0.7688 0.8343; neighbours 3 Mn at 2.04–2.25 Å, 1 Mg at 2.08 Å, 1 Cd at 2.18 Å
Volume 181.0 Å³ per formula unit, formation energy −1.813 eV/atom

MgCd2Mn3O8
Space group P-1 (No. 2), 14 atoms in the conventional cell
Cell: a = 5.128 Å, b = 5.693 Å, c = 5.855 Å, α = 115.98 °, β = 91.57 °, γ = 91.00 °
Mg ×1 at 0.0000 0.5000 0.0000; neighbours 6 O at 2.06–2.17 Å
Mn ×1 at 0.5000 0.0000 0.0000; neighbours 6 O at 1.88–1.95 Å
Mn ×2 at 0.9844 0.2253 0.2797; neighbours 6 O at 1.87–2.30 Å
Cd ×2 at 0.5093 0.6935 0.3175; neighbours 5 O at 2.13–2.59 Å
O ×2 at 0.0898 0.3681 0.6240; neighbours 2 Mn at 1.87–2.17 Å, 1 Mg at 2.06 Å, 1 Cd at 2.13 Å
O ×2 at 0.1946 0.8416 0.0547; neighbours 3 Mn at 1.90–2.30 Å, 1 Mg at 2.06 Å, 1 Cd at 2.59 Å
O ×2 at 0.3409 0.9169 0.6790; neighbours 2 Mn at 1.88–1.91 Å, 2 Cd at 2.15–2.33 Å
O ×2 at 0.3021 0.3184 0.1277; neighbours 2 Mn at 1.95–2.05 Å, 1 Mg at 2.17 Å, 1 Cd at 2.17 Å
Volume 153.5 Å³ per formula unit, formation energy −1.898 eV/atom

MgCdMn9O10
Space group P1 (No. 1), 21 atoms in the conventional cell
Cell: a = 5.426 Å, b = 5.436 Å, c = 9.581 Å, α = 94.22 °, β = 96.39 °, γ = 108.87 °
Mg ×1 at 0.7319 0.6050 0.6656; neighbours 3 O at 1.91–1.99 Å
Mn ×1 at 0.6562 0.5285 0.3639; neighbours 6 O at 2.12–2.25 Å
Mn ×1 at 0.0723 0.9662 0.0511; neighbours 5 O at 2.06–2.24 Å
Mn ×1 at 0.5563 0.4507 0.0451; neighbours 5 O at 2.05–2.23 Å
Mn ×1 at 0.6908 0.0647 0.5389; neighbours 5 O at 2.09–2.27 Å
Mn ×1 at 0.6121 0.9927 0.2100; neighbours 6 O at 2.17–2.25 Å
Mn ×1 at 0.1086 0.4933 0.2023; neighbours 6 O at 2.18–2.29 Å
Mn ×1 at 0.2082 0.5797 0.5375; neighbours 5 O at 2.11–2.26 Å
Mn ×1 at 0.1640 0.0410 0.3899; neighbours 6 O at 2.12–2.49 Å
Mn ×1 at 0.4943 0.9454 0.8813; neighbours 4 O at 1.96–2.17 Å
Cd ×1 at 0.0244 0.3936 0.8378; neighbours 3 O at 2.15–2.54 Å
O ×1 at 0.3249 0.7131 0.0408; neighbours 5 Mn at 2.15–2.24 Å, 1 Cd at 2.53 Å
O ×1 at 0.4011 0.7828 0.3686; neighbours 6 Mn at 2.17–2.25 Å
O ×1 at 0.8548 0.7329 0.1928; neighbours 6 Mn at 2.12–2.49 Å
O ×1 at 0.9364 0.7972 0.5241; neighbours 1 Mg at 1.99 Å, 4 Mn at 2.12–2.27 Å
O ×1 at 0.3574 0.2442 0.2110; neighbours 6 Mn at 2.15–2.28 Å
O ×1 at 0.2733 0.1737 0.9035; neighbours 3 Mn at 2.00–2.06 Å, 1 Cd at 2.15 Å
O ×1 at 0.5217 0.8243 0.6881; neighbours 1 Mg at 1.91 Å, 3 Mn at 1.96–2.11 Å
O ×1 at 0.8053 0.1950 0.0429; neighbours 5 Mn at 2.17–2.24 Å, 1 Cd at 2.54 Å
O ×1 at 0.9112 0.2773 0.3778; neighbours 6 Mn at 2.16–2.29 Å
O ×1 at 0.4679 0.3295 0.5287; neighbours 1 Mg at 1.98 Å, 4 Mn at 2.12–2.26 Å
Volume 263.9 Å³ per formula unit, formation energy −1.862 eV/atom

MgCdMn9O10
Space group P1 (No. 1), 21 atoms in the conventional cell
Cell: a = 5.784 Å, b = 6.438 Å, c = 8.763 Å, α = 75.56 °, β = 87.64 °, γ = 63.36 °
Mg ×1 at 0.0585 0.1934 0.7514; neighbours 4 O at 1.96–2.09 Å
Mn ×1 at 0.2680 0.0335 0.4279; neighbours 4 O at 2.03–2.14 Å
Mn ×1 at 0.0162 0.9099 0.0399; neighbours 5 O at 2.02–2.41 Å
Mn ×1 at 0.1570 0.3355 0.0749; neighbours 4 O at 2.01–2.15 Å
Mn ×1 at 0.6582 0.5445 0.4990; neighbours 4 O at 2.05–2.14 Å
Mn ×1 at 0.5702 0.7745 0.1443; neighbours 5 O at 2.07–2.68 Å
Mn ×1 at 0.7191 0.1523 0.2891; neighbours 4 O at 2.02–2.11 Å
Mn ×1 at 0.9474 0.7511 0.6706; neighbours 4 O at 2.04–2.19 Å
Mn ×1 at 0.1540 0.5791 0.3805; neighbours 4 O at 2.08–2.13 Å
Mn ×1 at 0.5180 0.1723 0.8520; neighbours 4 O at 1.96–2.21 Å
Cd ×1 at 0.5412 0.6091 0.8163; neighbours 1 O at 2.20 Å
O ×1 at 0.5699 0.1145 0.0960; neighbours 5 Mn at 2.04–2.41 Å
O ×1 at 0.6831 0.8751 0.4595; neighbours 4 Mn at 2.11–2.19 Å
O ×1 at 0.0944 0.0554 0.2141; neighbours 5 Mn at 2.08–2.68 Å
O ×1 at 0.2594 0.7212 0.5414; neighbours 4 Mn at 2.03–2.13 Å
O ×1 at 0.9781 0.6199 0.1659; neighbours 4 Mn at 2.01–2.10 Å
O ×1 at 0.8738 0.9948 0.7991; neighbours 3 Mn at 1.96–2.14 Å, 1 Mg at 1.97 Å
O ×1 at 0.1428 0.4183 0.8318; neighbours 1 Mg at 2.00 Å, 3 Mn at 2.01–2.08 Å
O ×1 at 0.3499 0.9177 0.9191; neighbours 1 Mg at 2.09 Å, 3 Mn at 2.15–2.21 Å, 1 Cd at 2.20 Å
O ×1 at 0.5280 0.4980 0.3017; neighbours 4 Mn at 2.02–2.11 Å
O ×1 at 0.0559 0.3137 0.5225; neighbours 1 Mg at 1.96 Å, 3 Mn at 2.03–2.13 Å
Volume 281.5 Å³ per formula unit, formation energy −1.806 eV/atom

Mg6CdMnO8
Space group P4/mmm (No. 123), 16 atoms in the conventional cell
Cell: a = 4.317 Å, c = 8.617 Å
Mg ×1 at 0.0000 0.0000 0.0000; neighbours 6 O at 2.15 Å
Mg ×1 at 0.0000 0.0000 0.5000; neighbours 6 O at 2.15 Å
Mg ×4 at 0.0000 0.5000 0.7531; neighbours 6 O at 2.13–2.18 Å
Mn ×1 at 0.5000 0.5000 0.0000; neighbours 6 O at 2.08–2.16 Å
Cd ×1 at 0.5000 0.5000 0.5000; neighbours 6 O at 2.16–2.23 Å
O ×2 at 0.5000 0.5000 0.7589; neighbours 1 Mn at 2.08 Å, 4 Mg at 2.16 Å, 1 Cd at 2.23 Å
O ×2 at 0.0000 0.0000 0.7500; neighbours 6 Mg at 2.15 Å
O ×2 at 0.0000 0.5000 0.0000; neighbours 4 Mg at 2.13–2.16 Å, 2 Mn at 2.16 Å
O ×2 at 0.0000 0.5000 0.5000; neighbours 2 Cd at 2.16 Å, 4 Mg at 2.16–2.18 Å
Volume 160.6 Å³ per formula unit, formation energy −2.683 eV/atom
Same arrangement of atoms: Mg6NiNbO8, Mg6CuTiO8, KMg6YO8, Mg6YNbO8